# Crystal structures (calculated, ±0.05 eV/atom)

LiCoO2
Space group Fd-3m (No. 227), 64 atoms in the conventional cell, origin choice 2
Cell: a = 7.948 Å
Li ×16 at 0.2500 0.0000 0.2500; neighbours 6 O at 2.07 Å
Co ×16 at 0.2500 0.7500 0.0000; neighbours 6 O at 1.91 Å
O ×32 at 0.7597 0.9903 0.4903; neighbours 3 Co at 1.91 Å, 3 Li at 2.07 Å
Volume 31.4 Å³ per formula unit, formation energy -1.766 eV/atom

NaHfSnNbO6
Space group F-43m (No. 216), 40 atoms in the conventional cell
Cell: a = 8.051 Å
Na ×4 at 0.5000 0.5000 0.5000; neighbours 12 O at 2.85 Å
Hf ×4 at 0.2500 0.7500 0.7500; neighbours 6 O at 2.06 Å
Nb ×4 at 0.7500 0.7500 0.7500; neighbours 6 O at 1.97 Å
Sn ×4 at 0.5000 0.5000 0.0000; neighbours 12 O at 2.85 Å
O ×24 at 0.0055 0.2500 0.7500; neighbours 1 Nb at 1.97 Å, 1 Hf at 2.06 Å, 2 Na at 2.85 Å, 2 Sn at 2.85 Å
Volume 130.5 Å³ per formula unit, formation energy -2.660 eV/atom

CaH16C4N10O10
Space group P2_1/c (No. 14), 82 atoms in the conventional cell
Cell: a = 9.066 Å, b = 12.626 Å, c = 7.507 Å, β = 113.23 °
Ca ×2 at 0.5000 0.0000 0.0000; neighbours 6 O at 2.28–2.36 Å
H ×4 at 0.3386 0.2010 0.3154; neighbours 1 N at 1.01 Å
H ×4 at 0.4742 0.2568 0.5323; neighbours 1 N at 1.01 Å
H ×4 at 0.2655 0.0271 0.3186; neighbours 1 N at 1.01 Å
H ×4 at 0.2997 0.9658 0.5379; neighbours 1 N at 1.01 Å
H ×4 at 0.1245 0.6833 0.5699; neighbours 1 N at 1.01 Å
H ×4 at 0.3356 0.6817 0.6734; neighbours 1 N at 1.01 Å
H ×4 at 0.9883 0.8290 0.5933; neighbours 1 N at 1.01 Å
H ×4 at 0.0911 0.9423 0.7117; neighbours 1 N at 1.01 Å
C ×4 at 0.3856 0.1137 0.5610; neighbours 1 O at 1.26 Å, 2 N at 1.33 Å
C ×4 at 0.2319 0.8165 0.7145; neighbours 1 O at 1.26 Å, 2 N at 1.34 Å
N ×4 at 0.4005 0.1971 0.4602; neighbours 2 H at 1.01 Å, 1 C at 1.33 Å
N ×4 at 0.2918 0.0329 0.4623; neighbours 2 H at 1.01 Å, 1 C at 1.35 Å
N ×4 at 0.2300 0.7167 0.6543; neighbours 2 H at 1.01 Å, 1 C at 1.34 Å
N ×4 at 0.0918 0.8652 0.6761; neighbours 2 H at 1.01 Å, 1 C at 1.34 Å
N ×4 at 0.1549 0.1091 0.9637; neighbours 3 O at 1.23–1.28 Å
O ×4 at 0.2708 0.0468 0.0568; neighbours 1 N at 1.28 Å, 1 Ca at 2.36 Å
O ×4 at 0.1236 0.1818 0.0554; neighbours 1 N at 1.25 Å
O ×4 at 0.0765 0.0952 0.7891; neighbours 1 N at 1.23 Å
O ×4 at 0.4551 0.1118 0.7432; neighbours 1 C at 1.26 Å, 1 Ca at 2.29 Å
O ×4 at 0.3637 0.8631 0.8059; neighbours 1 C at 1.26 Å, 1 Ca at 2.28 Å
Volume 394.8 Å³ per formula unit, formation energy -0.657 eV/atom

BaZn3YGaO7
Space group P6_3mc (No. 186), 26 atoms in the conventional cell
Cell: a = 6.327 Å, c = 10.265 Å
Ba ×2 at 0.3333 0.6667 0.4826; neighbours 12 O at 2.82–3.48 Å
Y ×2 at 0.3333 0.6667 0.1330; neighbours 6 O at 2.22–2.29 Å
Zn ×6 at 0.8297 0.6594 0.3171; neighbours 4 O at 1.92–1.99 Å
Ga ×2 at 0.0000 0.0000 0.5678; neighbours 4 O at 1.84–1.86 Å
O ×6 at 0.4929 0.9859 0.2665; neighbours 2 Zn at 1.92 Å, 1 Y at 2.22 Å, 2 Ba at 2.82–3.48 Å
O ×2 at 0.0000 0.0000 0.7488; neighbours 1 Ga at 1.86 Å, 3 Zn at 1.99 Å
O ×6 at 0.8411 0.6823 0.5100; neighbours 1 Ga at 1.84 Å, 1 Zn at 1.98 Å, 1 Y at 2.29 Å, 2 Ba at 3.18 Å
Volume 177.9 Å³ per formula unit, formation energy -2.566 eV/atom

RbMg6Ga
Space group P2/m (No. 10), 16 atoms in the conventional cell
Cell: a = 8.844 Å, b = 4.815 Å, c = 10.909 Å, β = 109.91 °
Rb ×2 at 0.2346 0.0000 0.1738; neighbours 13 Mg at 3.73–4.01 Å, 2 Ga at 4.23 Å, 3 Rb at 4.57–4.81 Å
Mg ×2 at 0.3598 0.0000 0.8800; neighbours 2 Ga at 2.82 Å, 6 Mg at 2.89–3.13 Å, 2 Rb at 3.73–3.83 Å
Mg ×2 at 0.3541 0.0000 0.5418; neighbours 2 Ga at 2.84 Å, 6 Mg at 3.02–3.05 Å, 2 Rb at 3.79–3.89 Å
Mg ×2 at 0.1267 0.5000 0.8619; neighbours 1 Ga at 3.13 Å, 6 Mg at 3.13–3.29 Å, 4 Rb at 3.91–4.01 Å
Mg ×2 at 0.3884 0.5000 0.7190; neighbours 2 Ga at 2.88 Å, 6 Mg at 3.04–3.20 Å, 2 Rb at 3.95 Å
Mg ×2 at 0.1390 0.5000 0.4324; neighbours 9 Mg at 3.02–3.52 Å, 1 Ga at 3.02 Å, 2 Rb at 4.01 Å
Mg ×2 at 0.0782 0.0000 0.6465; neighbours 9 Mg at 2.89–3.52 Å, 1 Rb at 3.90 Å
Ga ×1 at 0.5000 0.5000 0.0000; neighbours 8 Mg at 2.82–3.13 Å, 4 Rb at 4.23 Å
Ga ×1 at 0.5000 0.5000 0.5000; neighbours 8 Mg at 2.84–3.02 Å
Volume 218.4 Å³ per formula unit, formation energy 0.044 eV/atom

Zr2Ir6B
Space group Fm-3m (No. 225), 36 atoms in the conventional cell
Cell: a = 8.034 Å
Zr ×8 at 0.2500 0.2500 0.2500; neighbours 12 Ir at 2.84 Å, 6 Zr at 4.02 Å
B ×4 at 0.5000 0.5000 0.5000; neighbours 6 Ir at 2.07 Å
Ir ×24 at 0.0000 0.0000 0.2419; neighbours 1 B at 2.07 Å, 8 Ir at 2.75–2.93 Å, 4 Zr at 2.84 Å
Volume 129.7 Å³ per formula unit, formation energy -0.810 eV/atom